Crystal structures (calculated, from a machine-learned potential, ±5 kJ/mol per atom)

CsLiMnHP3O10
Space group P1 (No. 1), 68 atoms in the conventional cell
Cell: a = 7.634 Å, b = 7.682 Å, c = 18.244 Å, α = 97.77 °, β = 98.10 °, γ = 110.00 °
Cs: neighbours 9 to 14 O at 2.94–4.06 Å
Li: neighbours 3 O at 1.80–1.96 Å
Mn: neighbours 6 O at 2.07–2.31 Å
P: neighbours 4 O at 1.48–1.63 Å
H: neighbours 1 O at 0.98–1.00 Å
O: neighbours 1 to 2 P at 1.48–1.63 Å, 0 to 1 Mn at 2.07–2.31 Å, 0 to 2 Cs at 2.94–4.06 Å, 0 to 1 H at 0.98–1.00 Å, 0 to 1 Li at 1.80–1.96 Å
Volume 244.0 Å³ per formula unit, formation energy -3954 kJ/mol

---

CsLi2H3O3
Space group P2_1/m (No. 11), 18 atoms in the conventional cell
Cell: a = 6.256 Å, b = 5.258 Å, c = 6.314 Å, β = 105.65 °
Cs ×2 at 0.6571 0.2500 0.2762
Li ×4 at 0.1503 0.5034 0.1833
H ×2 at 0.2342 0.2500 0.8848
H ×2 at 0.4940 0.2500 0.6605
H ×2 at 0.1219 0.2500 0.5315
O ×2 at 0.0985 0.2500 0.9284
O ×2 at 0.6165 0.2500 0.7916
O ×2 at 0.1853 0.2500 0.4093
Volume 100.0 Å³ per formula unit, formation energy -1449 kJ/mol

---

CsLiH4SO5
Space group Cm (No. 8), 24 atoms in the conventional cell
Cell: a = 11.792 Å, b = 5.624 Å, c = 4.739 Å, β = 108.79 °
Cs ×2 at 0.0010 0.0000 0.9903
Li ×2 at 0.3215 0.0000 0.3681
H ×4 at 0.2352 0.8651 0.7685
H ×2 at 0.0418 0.5000 0.4494
H ×2 at 0.0415 0.5000 0.7837
S ×2 at 0.2425 0.5000 0.2731
O ×2 at 0.4901 0.0000 0.5751
O ×4 at 0.2772 0.7159 0.1238
O ×2 at 0.2222 0.0000 0.6317
O ×2 at 0.1058 0.5000 0.1676
Volume 148.8 Å³ per formula unit, formation energy -1811 kJ/mol

---

Cs3MgH5
Space group I4/mcm (No. 140), 36 atoms in the conventional cell
Cell: a = 8.182 Å, c = 12.604 Å
Cs ×8 at 0.1790 0.6790 0.5000
Cs ×4 at 0.0000 0.0000 0.2500
Mg ×4 at 0.5000 0.0000 0.2500
H ×16 at 0.6273 0.1273 0.3379
H ×4 at 0.5000 0.5000 0.0000
Volume 210.9 Å³ per formula unit, formation energy -272 kJ/mol